# Crystal structures (computed, ±1.2 kcal/mol per atom)

Zr4N2S3
Space group C2/m (No. 12), 18 atoms in the conventional cell
Cell: a = 11.994 Å, b = 3.462 Å, c = 9.314 Å, β = 129.46 °
Zr ×4 at 0.8856 0.0000 0.1517
Zr ×4 at 0.7042 0.0000 0.5980
S ×2 at 0.0000 0.0000 0.5000
S ×4 at 0.0867 0.5000 0.2354
N ×4 at 0.7252 0.0000 0.8627
Volume 149.3 Å³ per formula unit, formation energy -350 kcal/mol

SbN
Space group P1 (No. 1), 100 atoms in the conventional cell
Cell: a = 12.112 Å, b = 13.671 Å, c = 15.667 Å, α = 88.94 °, β = 84.76 °, γ = 80.67 °
Sb: neighbours 0 to 4 N at 1.99–2.51 Å, 0 to 4 Sb at 2.79–3.33 Å
N: neighbours 0 to 2 N at 1.10–1.22 Å, 0 to 4 Sb at 1.99–2.51 Å
Volume 51.0 Å³ per formula unit, formation energy 18 kcal/mol

Si6Sb3N11
Space group Cm (No. 8), 80 atoms in the conventional cell
Cell: a = 14.507 Å, b = 14.174 Å, c = 4.859 Å, β = 91.99 °
Si ×4 at 0.6936 0.6066 0.4798
Si ×4 at 0.8153 0.8930 0.4514
Si ×4 at 0.1091 0.6808 0.4675
Si ×4 at 0.3989 0.8165 0.4595
Si ×4 at 0.5075 0.8816 0.9599
Si ×2 at 0.8848 0.0000 0.9519
Si ×2 at 0.6111 0.5000 0.9622
Sb ×4 at 0.9515 0.8139 0.9727
Sb ×2 at 0.8103 0.5000 0.0966
Sb ×2 at 0.6807 0.0000 0.0519
Sb ×4 at 0.7067 0.7364 0.9888
N ×4 at 0.8076 0.6103 0.3754
N ×4 at 0.6971 0.8895 0.3479
N ×4 at 0.1428 0.7925 0.3529
N ×4 at 0.3780 0.7023 0.3358
N ×4 at 0.6676 0.5973 0.8186
N ×4 at 0.8434 0.8980 0.7990
N ×4 at 0.1021 0.6760 0.8187
N ×4 at 0.4133 0.8240 0.8113
N ×4 at 0.5033 0.8475 0.3064
N ×2 at 0.8432 0.0000 0.2893
N ×2 at 0.6678 0.5000 0.2955
N ×2 at 0.9987 0.0000 0.9751
N ×2 at 0.5273 0.0000 0.9497
Volume 249.6 Å³ per formula unit, formation energy -277 kcal/mol

Si3Sb5N9
Space group P2_1/c (No. 14), 68 atoms in the conventional cell
Cell: a = 7.642 Å, b = 15.349 Å, c = 10.981 Å, β = 131.90 °
Si ×4 at 0.9345 0.9805 0.7166
Si ×4 at 0.0871 0.2273 0.2810
Si ×4 at 0.4403 0.2362 0.2056
Sb ×4 at 0.4314 0.1323 0.9547
Sb ×4 at 0.9696 0.1139 0.9379
Sb ×4 at 0.0643 0.8582 0.4998
Sb ×4 at 0.5788 0.3613 0.0582
Sb ×4 at 0.4535 0.9960 0.7187
N ×4 at 0.8587 0.2939 0.1235
N ×4 at 0.0123 0.1247 0.2628
N ×4 at 0.3057 0.2360 0.7793
N ×4 at 0.7608 0.7780 0.0151
N ×4 at 0.6526 0.1897 0.7633
N ×4 at 0.4243 0.8645 0.7209
N ×4 at 0.7296 0.0233 0.7313
N ×4 at 0.1819 0.9750 0.4719
N ×4 at 0.1465 0.0553 0.8673
Volume 239.7 Å³ per formula unit, formation energy -12 kcal/mol